## Relaxed crystal structures (calculated, from a machine-learned potential, ±0.03 eV/atom)

MgCd2Ti4O10
Space group Cm (No. 8), 34 atoms in the conventional cell
Cell: a = 11.082 Å, b = 3.305 Å, c = 12.134 Å, β = 92.14 °
Mg ×2 at 0.9785 0.5000 0.3181; neighbours 5 O at 2.08–2.21 Å
Ti ×2 at 0.8528 0.0000 0.4879; neighbours 5 O at 1.84–2.09 Å
Ti ×2 at 0.9088 0.0000 0.0736; neighbours 5 O at 1.83–2.32 Å
Ti ×2 at 0.5998 0.5000 0.9101; neighbours 5 O at 1.76–2.35 Å
Ti ×2 at 0.6002 0.5000 0.5854; neighbours 5 O at 1.84–2.03 Å
Cd ×2 at 0.8007 0.0000 0.7635; neighbours 5 O at 2.12–2.27 Å
Cd ×2 at 0.6919 0.5000 0.2192; neighbours 2 O at 2.31–2.56 Å
O ×2 at 0.9421 0.0000 0.8863; neighbours 2 Ti at 1.76–2.32 Å, 1 Cd at 2.12 Å
O ×2 at 0.9295 0.0000 0.6252; neighbours 2 Ti at 1.84–1.97 Å, 1 Cd at 2.24 Å
O ×2 at 0.6746 0.0000 0.9039; neighbours 2 Ti at 1.85 Å, 1 Cd at 2.24 Å
O ×2 at 0.6797 0.0000 0.5495; neighbours 3 Ti at 1.93–2.09 Å
O ×2 at 0.6649 0.5000 0.7277; neighbours 2 Ti at 1.84–2.35 Å, 2 Cd at 2.27 Å
O ×2 at 0.9241 0.0000 0.2252; neighbours 1 Ti at 1.84 Å, 2 Mg at 2.08 Å
O ×2 at 0.8228 0.5000 0.4221; neighbours 2 Ti at 1.86 Å, 1 Mg at 2.18 Å
O ×2 at 0.5109 0.5000 0.4360; neighbours 2 Ti at 1.88–2.03 Å, 2 Mg at 2.21 Å
O ×2 at 0.8340 0.5000 0.0572; neighbours 2 Ti at 1.86 Å, 1 Cd at 2.56 Å
O ×2 at 0.5729 0.5000 0.0592; neighbours 2 Ti at 1.83 Å, 1 Cd at 2.31 Å
Volume 222.1 Å³ per formula unit, formation energy −2.621 eV/atom

---

Li3TiSi6O15
Space group Pnma (No. 62), 100 atoms in the conventional cell
Cell: a = 14.751 Å, b = 7.892 Å, c = 9.799 Å
Li ×4 at 0.5940 0.2500 0.9216; neighbours 5 O at 1.99–2.46 Å
Li ×8 at 0.7423 0.0046 0.4936; neighbours 6 O at 1.96–2.47 Å
Ti ×4 at 0.7560 0.2500 0.7381; neighbours 6 O at 2.01–2.12 Å
Si ×4 at 0.9005 0.7500 0.9669; neighbours 4 O at 1.57–1.63 Å
Si ×4 at 0.0986 0.7500 0.9768; neighbours 4 O at 1.57–1.64 Å
Si ×8 at 0.6031 0.5615 0.7890; neighbours 4 O at 1.59–1.64 Å
Si ×8 at 0.4021 0.9405 0.7992; neighbours 4 O at 1.58–1.66 Å
O ×4 at 0.0021 0.2500 0.9575; neighbours 2 Si at 1.62 Å
O ×4 at 0.8203 0.2500 0.9194; neighbours 1 Si at 1.57 Å, 1 Ti at 2.01 Å, 2 Li at 2.33 Å
O ×4 at 0.1859 0.2500 0.9391; neighbours 1 Si at 1.57 Å, 1 Ti at 2.02 Å, 2 Li at 2.21 Å
O ×8 at 0.8946 0.5873 0.8643; neighbours 2 Si at 1.62 Å, 1 Li at 2.47 Å
O ×8 at 0.1085 0.5854 0.8755; neighbours 2 Si at 1.63–1.64 Å, 1 Li at 2.46 Å
O ×4 at 0.6153 0.7500 0.8544; neighbours 2 Si at 1.63 Å
O ×4 at 0.3979 0.7500 0.8715; neighbours 2 Si at 1.66 Å, 1 Li at 2.03 Å
O ×8 at 0.6745 0.0724 0.8440; neighbours 1 Si at 1.59 Å, 2 Li at 1.99–2.01 Å, 1 Ti at 2.12 Å
O ×8 at 0.3224 0.0557 0.8526; neighbours 1 Si at 1.58 Å, 1 Li at 1.96 Å, 1 Ti at 2.02 Å
O ×8 at 0.5034 0.4868 0.8327; neighbours 2 Si at 1.63 Å, 1 Li at 2.46 Å
Volume 285.2 Å³ per formula unit, formation energy −3.041 eV/atom


## Relaxed crystal structure (±0.03 eV per atom)

KLaCeSnO6
Space group P4_2nm (No. 102), 40 atoms in the conventional cell
Cell: a = 8.412 Å, c = 8.247 Å
K ×4 at 0.5000 0.0000 0.4963
La ×2 at 0.0000 0.0000 0.0528
La ×2 at 0.5000 0.5000 0.0041
Ce ×4 at 0.7446 0.7446 0.2530
Sn ×4 at 0.2475 0.2475 0.7517
O ×8 at 0.4922 0.2692 0.7902
O ×8 at 0.5093 0.2605 0.1949
O ×4 at 0.2018 0.2018 0.9897
O ×4 at 0.2028 0.7972 0.0106
Volume 145.9 Å³ per formula unit, formation energy -29.36 eV per formula unit